## Mixtures of solids and their lowest-energy products at 0 K (calculated)

2 HgTe + 3 Pd = 2 PdHg + PdTe2   -41 ± 6 kcal/mol
PmI3 + SmI3: no products of lower energy found
TcI4 + ThI4: no products of lower energy found
3 AgI + 3 CsI = Cs2AgI3 + CsAg2I3   -4 ± 2 kcal/mol
GdCl3 + Tl: no products of lower energy found
Sm2Se3 + 2 Cs = Cs2Se + 2 SmSe   -47 ± 6 kcal/mol